Mixtures of solids and their lowest-energy products at 0 K (calculated, machine-learned potential)

2 MgO + 3 Eu ⟶ Mg2Eu + 2 EuO
Formation energies (kcal/mol): MgO −144.29; Eu 0.00; Mg2Eu −9.11; EuO −142.50.
ΔE = 1×(−9.11) + 2×(−142.50) − 2×(−144.29) − 3×(0.00) ≈ −6 ± 3 kcal/mol

3 TcI4 + 4 Tb ⟶ 3 Tc + 4 TbI3
Formation energies (kcal/mol): TcI4 −13.9; Tb 0.0; Tc 0.0; TbI3 −138.5.
ΔE = 3×(0.0) + 4×(−138.5) − 3×(−13.9) − 4×(0.0) ≈ −512 ± 9 kcal/mol

5 AuBr3 + 3 Nb ⟶ 5 Au + 3 NbBr5
Formation energies (kcal/mol): AuBr3 −9.4; Nb 0.0; Au 0.0; NbBr5 −128.0.
ΔE = 5×(0.0) + 3×(−128.0) − 5×(−9.4) − 3×(0.0) ≈ −337 ± 10 kcal/mol

Ta2O5 + MgO ⟶ MgTa2O6
Formation energies (kcal/mol): Ta2O5 −495.3; MgO −144.3; MgTa2O6 −652.9.
ΔE = 1×(−652.9) − 1×(−495.3) − 1×(−144.3) ≈ −13 ± 3 kcal/mol

SnBr4 + RhBr3: no products of lower energy found

3 TaI5 + 5 Y ⟶ 3 Ta + 5 YI3
Formation energies (kcal/mol): TaI5 −70.1; Y 0.0; Ta 0.0; YI3 −150.9.
ΔE = 3×(0.0) + 5×(−150.9) − 3×(−70.1) − 5×(0.0) ≈ −544 ± 10 kcal/mol

5 Sm2Se3 + 40 CeSe2 ⟶ 4 Ce10Se19 + Sm10Se19
Formation energies (kcal/mol): Sm2Se3 −250.92; CeSe2 −135.94; Ce10Se19 −1352.00; Sm10Se19 −1293.18.
ΔE = 4×(−1352.00) + 1×(−1293.18) − 5×(−250.92) − 40×(−135.94) ≈ −9 ± 30 kcal/mol

DyBr3 + SrBr2: no products of lower energy found

Isostructural E6Mn23, E = Pr, Nd, Gd, Tb, Dy, Tm and Lu, Fm-3m (No. 225) (±0.05 eV/atom)

compound,a (Å),volume per formula unit (Å³),formation energy from the elements (eV/atom)
Pr6Mn23,12.612,501.5,0.029
Nd6Mn23,12.574,496.9,0.021
Gd6Mn23,12.448,482.2,-0.018
Tb6Mn23,12.371,473.4,-0.031
Dy6Mn23,12.326,468.1,-0.039
Tm6Mn23,12.233,457.6,-0.053
Lu6Mn23,12.160,449.5,-0.057

Isostructural MMn2, M = Ti, Zr and Hf, P6_3/mmc (No. 194) (±5 kJ/mol per atom)

{"compound": "TiMn2", "a (Å)": "4.784", "c (Å)": "7.879", "M–Mn distance (Å)": "2.80", "formation energy from the elements (kJ/mol)": "-68"}
{"compound": "ZrMn2", "a (Å)": "5.001", "c (Å)": "8.235", "M–Mn distance (Å)": "2.93", "formation energy from the elements (kJ/mol)": "-62"}
{"compound": "HfMn2", "a (Å)": "4.953", "c (Å)": "8.167", "M–Mn distance (Å)": "2.91", "formation energy from the elements (kJ/mol)": "-77"}

Isostructural MnQ, Q = Co, Rh and Ir, Pm-3m (No. 221) (±1.2 kcal/mol per atom)

| compound | a (Å) | volume per formula unit (Å³) | Q–Mn distance (Å) | energy of formation (kcal/mol) |
| --- | --- | --- | --- | --- |
| MnCo | 2.866 | 23.5 | 2.48 | -4 |
| MnRh | 3.025 | 27.7 | 2.62 | -16 |
| MnIr | 3.023 | 27.6 | 2.62 | -13 |

Relaxed crystal structures (±1.5 kcal/mol per atom)

### Tb2Mn12P7
Space group P-6 (No. 174), 21 atoms in the conventional cell
Cell: a = 9.445 Å, c = 3.596 Å
Tb ×1 at 0.0000 0.0000 0.0000
Tb ×1 at 0.6667 0.3333 0.5000
Mn ×3 at 0.3814 0.2877 0.0000
Mn ×3 at 0.6101 0.7819 0.0000
Mn ×3 at 0.7674 0.7125 0.5000
Mn ×3 at 0.4307 0.5376 0.5000
P ×3 at 0.6246 0.5424 0.0000
P ×3 at 0.7484 0.9528 0.5000
P ×1 at 0.3333 0.6667 0.0000
Volume 277.8 Å³ per formula unit, formation energy -362 kcal/mol
Same arrangement of atoms: Dy2Mn12P7, Tm2Mn12P7

### TiMnP
Space group P-62m (No. 189), 9 atoms in the conventional cell
Cell: a = 6.204 Å, c = 3.395 Å
Ti ×3 at 0.5890 0.0000 0.5000
Mn ×3 at 0.2478 0.0000 0.0000
P ×2 at 0.3333 0.6667 0.0000
P ×1 at 0.0000 0.0000 0.5000
Volume 37.7 Å³ per formula unit, formation energy -71 kcal/mol
Same arrangement of atoms: TaMnGe, ScRuP

### U2Mn12P7
Space group P-6 (No. 174), 21 atoms in the conventional cell
Cell: a = 9.333 Å, c = 3.617 Å
U ×1 at 0.6667 0.3333 0.0000
U ×1 at 0.3333 0.6667 0.5000
Mn ×3 at 0.1189 0.8414 0.5000
Mn ×3 at 0.3879 0.4376 0.0000
Mn ×3 at 0.2248 0.1017 0.0000
Mn ×3 at 0.9461 0.3743 0.5000
P ×1 at 0.0000 0.0000 0.5000
P ×3 at 0.5895 0.7146 0.0000
P ×3 at 0.7052 0.1181 0.5000
Volume 272.9 Å³ per formula unit, formation energy -340 kcal/mol
Same arrangement of atoms: Sm2Mn12P7

### UMn4P2
Space group P4_2/mnm (No. 136), 14 atoms in the conventional cell
Cell: a = 7.134 Å, c = 3.680 Å
U ×2 at 0.0000 0.0000 0.0000
Mn ×8 at 0.0838 0.6553 0.5000
P ×4 at 0.2166 0.2166 0.5000
Volume 93.6 Å³ per formula unit, formation energy -107 kcal/mol

### VMnP2
Space group Pmc2_1 (No. 26), 8 atoms in the conventional cell
Cell: a = 3.171 Å, b = 5.998 Å, c = 5.361 Å
Mn ×2 at 0.5000 0.4398 0.4921
V ×2 at 0.0000 0.0537 0.5048
P ×2 at 0.5000 0.8096 0.3131
P ×2 at 0.0000 0.6726 0.6901
Volume 51.0 Å³ per formula unit, formation energy -63 kcal/mol

### WMn2P12
Space group C2/c (No. 15), 60 atoms in the conventional cell
Cell: a = 15.924 Å, b = 5.708 Å, c = 10.514 Å, β = 115.77 °
Mn ×8 at 0.3197 0.6920 0.9545
P ×8 at 0.3480 0.6766 0.7590
P ×8 at 0.0329 0.9566 0.9257
P ×8 at 0.1159 0.5541 0.5025
P ×8 at 0.1776 0.8241 0.8344
P ×8 at 0.0613 0.6414 0.6658
P ×8 at 0.2274 0.8233 0.5757
W ×4 at 0.0000 0.3044 0.7500
Volume 215.1 Å³ per formula unit, formation energy -128 kcal/mol

### Zr2Mn4P3
Space group P-62m (No. 189), 36 atoms in the conventional cell
Cell: a = 12.639 Å, c = 3.561 Å
Zr ×3 at 0.0000 0.1723 0.5000
Zr ×2 at 0.6667 0.3333 0.0000
Zr ×3 at 0.0000 0.5426 0.0000
Mn ×3 at 0.0000 0.7156 0.5000
Mn ×6 at 0.8010 0.1733 0.0000
Mn ×6 at 0.8744 0.3421 0.5000
Mn ×1 at 0.0000 0.0000 0.0000
P ×3 at 0.0000 0.8278 0.0000
P ×6 at 0.6770 0.1703 0.5000
P ×3 at 0.0000 0.3353 0.0000
Volume 123.2 Å³ per formula unit, formation energy -193 kcal/mol

### Pb4MnSb6S14
Space group P2_1/c (No. 14), 50 atoms in the conventional cell
Cell: a = 4.020 Å, b = 19.050 Å, c = 15.652 Å, β = 92.11 °
Mn ×2 at 0.5000 0.0000 0.0000
Sb ×4 at 0.8959 0.4370 0.3145
Sb ×4 at 0.1390 0.3404 0.1274
Sb ×4 at 0.8604 0.5491 0.1015
Pb ×4 at 0.5384 0.3603 0.6854
Pb ×4 at 0.5713 0.2584 0.9243
S ×4 at 0.9745 0.9562 0.9009
S ×4 at 0.4399 0.6019 0.9965
S ×4 at 0.9392 0.8412 0.6830
S ×4 at 0.4656 0.5043 0.2125
S ×4 at 0.6021 0.2957 0.2205
S ×4 at 0.9116 0.7297 0.4510
S ×4 at 0.4845 0.3929 0.4145
Volume 598.9 Å³ per formula unit, formation energy -257 kcal/mol

### Zr3TiMn8
Space group P3m1 (No. 156), 12 atoms in the conventional cell
Cell: a = 4.946 Å, c = 8.158 Å
Zr ×1 at 0.6667 0.3333 0.4411; neighbours 12 Mn at 2.86–2.91 Å, 3 Ti at 3.02 Å, 1 Zr at 3.08 Å
Zr ×1 at 0.6667 0.3333 0.0636; neighbours 12 Mn at 2.90–2.94 Å, 4 Zr at 3.05–3.08 Å
Zr ×1 at 0.0000 0.0000 0.9317; neighbours 12 Mn at 2.90–2.97 Å, 1 Ti at 3.01 Å, 3 Zr at 3.05 Å
Ti ×1 at 0.0000 0.0000 0.5626; neighbours 12 Mn at 2.88–2.90 Å, 4 Zr at 3.01 Å
Mn ×1 at 0.3333 0.6667 0.5011; neighbours 6 Mn at 2.48–2.50 Å, 3 Zr at 2.90 Å, 3 Ti at 2.90 Å
Mn ×1 at 0.3333 0.6667 0.0000; neighbours 6 Mn at 2.53 Å, 6 Zr at 2.90 Å
Mn ×3 at 0.5036 0.0072 0.7466; neighbours 6 Mn at 2.42–2.53 Å, 4 Zr at 2.86–2.94 Å, 2 Ti at 2.89 Å
Mn ×3 at 0.1620 0.3239 0.2534; neighbours 6 Mn at 2.40–2.54 Å, 1 Ti at 2.88 Å, 5 Zr at 2.91–2.97 Å
Volume 172.8 Å³ per formula unit, formation energy -59 kcal/mol

---

### MnTl3
Space group I4/mmm (No. 139), 8 atoms in the conventional cell
Cell: a = 4.523 Å, c = 9.595 Å
Mn ×2 at 0.5000 0.5000 0.5000; neighbours 12 Tl at 3.20–3.30 Å
Tl ×4 at 0.5000 0.0000 0.7500; neighbours 8 Tl at 3.20–3.30 Å, 4 Mn at 3.30 Å
Tl ×2 at 0.0000 0.0000 0.5000; neighbours 4 Mn at 3.20 Å, 8 Tl at 3.30 Å
Volume 98.2 Å³ per formula unit, formation energy 19 kcal/mol

---

### U6Mn
Space group I4/mcm (No. 140), 28 atoms in the conventional cell
Cell: a = 10.179 Å, c = 5.330 Å
U ×8 at 0.9074 0.4074 0.5000; neighbours 15 U at 2.67–3.83 Å
U ×16 at 0.7165 0.6019 0.5000; neighbours 15 U at 2.61–4.87 Å, 2 Mn at 2.78 Å
Mn ×4 at 0.0000 0.0000 0.7500; neighbours 2 Mn at 2.67 Å, 8 U at 2.78 Å
Volume 138.1 Å³ per formula unit, formation energy 4 kcal/mol

---

### UMn2
Space group Fd-3m (No. 227), 24 atoms in the conventional cell, origin choice 2
Cell: a = 7.163 Å
U ×8 at 0.1250 0.1250 0.6250; neighbours 12 Mn at 2.97 Å, 4 U at 3.10 Å
Mn ×16 at 0.5000 0.7500 0.2500; neighbours 6 Mn at 2.53 Å, 6 U at 2.97 Å
Volume 45.9 Å³ per formula unit, formation energy -2 kcal/mol

---

### Y6Mn23
Space group Fm-3m (No. 225), 116 atoms in the conventional cell
Cell: a = 12.368 Å
Y ×24 at 0.0000 0.0000 0.7961; neighbours 13 Mn at 3.03–3.66 Å, 4 Y at 3.57 Å
Mn ×4 at 0.0000 0.0000 0.5000; neighbours 8 Mn at 2.58 Å, 6 Y at 3.66 Å
Mn ×24 at 0.2500 0.7500 0.5000; neighbours 8 Mn at 2.53–2.71 Å, 4 Y at 3.14 Å
Mn ×32 at 0.1762 0.1762 0.8238; neighbours 9 Mn at 2.53–2.70 Å, 3 Y at 3.10 Å
Mn ×32 at 0.3795 0.8795 0.1205; neighbours 10 Mn at 2.58–2.98 Å, 3 Y at 3.03 Å
Volume 473.0 Å³ per formula unit, formation energy -23 kcal/mol

---

### YbMn3
Space group Pm-3m (No. 221), 4 atoms in the conventional cell
Cell: a = 4.159 Å
Yb ×1 at 0.5000 0.5000 0.5000; neighbours 12 Mn at 2.94 Å, 6 Yb at 4.16 Å
Mn ×3 at 0.5000 0.0000 0.0000; neighbours 4 Yb at 2.94 Å, 8 Mn at 2.94 Å
Volume 72.0 Å³ per formula unit, formation energy 26 kcal/mol

Relaxed crystal structures (±0.05 eV per atom)

Li6Mn3VP6O24
Space group P2_1 (No. 4), 80 atoms in the conventional cell
Cell: a = 8.570 Å, b = 8.538 Å, c = 12.071 Å, β = 91.93 °
Li ×2; neighbours 4 O at 1.90–2.09 Å
Li ×2; neighbours 4 O at 1.95–2.05 Å
Li ×2; neighbours 4 O at 1.87–1.94 Å
Li ×2; neighbours 4 O at 1.88–2.10 Å
Li ×2; neighbours 4 O at 1.99–2.07 Å
Li ×2; neighbours 4 O at 1.93–2.04 Å
Mn ×2; neighbours 6 O at 2.01–2.28 Å
Mn ×2; neighbours 6 O at 1.83–2.16 Å
Mn ×2; neighbours 6 O at 1.86–2.41 Å
V ×2; neighbours 6 O at 1.73–2.05 Å
P ×2; neighbours 4 O at 1.49–1.60 Å
P ×2; neighbours 4 O at 1.48–1.57 Å
P ×2; neighbours 4 O at 1.52–1.55 Å
P ×2; neighbours 4 O at 1.51–1.56 Å
P ×2; neighbours 4 O at 1.51–1.56 Å
P ×2; neighbours 4 O at 1.49–1.56 Å
O ×2; neighbours 1 P at 1.51 Å, 1 Li at 1.88 Å, 1 Mn at 2.10 Å
O ×2; neighbours 1 P at 1.56 Å, 1 V at 2.00 Å, 1 Li at 2.03 Å
O ×2; neighbours 1 P at 1.56 Å, 1 Li at 1.95 Å, 1 V at 2.01 Å
O ×2; neighbours 1 P at 1.51 Å, 1 Li at 1.92 Å, 1 Mn at 2.12 Å
O ×2; neighbours 1 P at 1.60 Å, 1 V at 1.73 Å
O ×2; neighbours 1 P at 1.57 Å, 1 Li at 1.92 Å, 1 V at 1.98 Å
O ×2; neighbours 1 P at 1.48 Å, 1 Mn at 2.01 Å
O ×2; neighbours 1 P at 1.52 Å, 2 Li at 1.87–2.10 Å, 1 Mn at 2.28 Å
O ×2; neighbours 1 P at 1.53 Å, 2 Li at 1.94–2.04 Å, 1 Mn at 2.13 Å
O ×2; neighbours 1 P at 1.49 Å, 1 Li at 1.90 Å, 1 Mn at 2.12 Å
O ×2; neighbours 1 P at 1.53 Å, 1 V at 1.86 Å
O ×2; neighbours 1 P at 1.57 Å, 2 Li at 1.95–2.09 Å, 1 V at 2.05 Å
O ×2; neighbours 1 P at 1.51 Å, 1 Li at 1.90 Å, 1 Mn at 2.15 Å
O ×2; neighbours 1 P at 1.52 Å, 1 Li at 1.93 Å, 1 Mn at 2.16 Å
O ×2; neighbours 1 P at 1.55 Å, 1 Mn at 1.94 Å, 1 Li at 2.07 Å
O ×2; neighbours 1 P at 1.52 Å, 1 Mn at 1.93 Å, 1 Li at 2.03 Å
O ×2; neighbours 1 P at 1.52 Å, 1 Mn at 1.86 Å
O ×2; neighbours 1 P at 1.56 Å, 1 Mn at 1.92 Å, 2 Li at 2.04–2.06 Å
O ×2; neighbours 1 P at 1.56 Å, 1 Mn at 1.92 Å, 1 Li at 1.94 Å
O ×2; neighbours 1 P at 1.54 Å, 1 Mn at 1.83 Å
O ×2; neighbours 1 P at 1.54 Å, 2 Li at 1.99–2.05 Å, 1 Mn at 2.08 Å
O ×2; neighbours 1 P at 1.54 Å, 1 Li at 1.94 Å, 1 Mn at 1.99 Å
O ×2; neighbours 1 P at 1.49 Å, 1 Mn at 2.05 Å
O ×2; neighbours 1 P at 1.53 Å, 2 Li at 1.97–1.99 Å, 1 Mn at 2.41 Å
Volume 441.4 Å³ per formula unit, formation energy -100.61 eV per formula unit

SrNd2Mn3O9
Space group Pnma (No. 62), 60 atoms in the conventional cell
Cell: a = 16.312 Å, b = 7.662 Å, c = 5.421 Å
Sr ×4; neighbours 12 O at 2.47–3.04 Å
Nd ×4; neighbours 12 O at 2.36–3.26 Å
Nd ×4; neighbours 12 O at 2.37–3.21 Å
Mn ×8; neighbours 6 O at 1.93–1.97 Å
Mn ×4; neighbours 6 O at 1.95 Å
O ×4; neighbours 2 Mn at 1.96 Å, 3 Nd at 2.36–3.08 Å, 1 Sr at 2.57 Å
O ×4; neighbours 2 Mn at 1.96 Å, 3 Nd at 2.37–3.08 Å, 1 Sr at 2.95 Å
O ×4; neighbours 2 Mn at 1.93 Å, 2 Sr at 2.47–2.96 Å, 2 Nd at 2.50–2.94 Å
O ×8; neighbours 2 Mn at 1.95–1.97 Å, 3 Nd at 2.40–3.21 Å, 1 Sr at 2.73 Å
O ×8; neighbours 2 Mn at 1.95–1.97 Å, 3 Nd at 2.39–3.26 Å, 1 Sr at 2.80 Å
O ×8; neighbours 2 Mn at 1.94–1.96 Å, 2 Sr at 2.50–3.04 Å, 2 Nd at 2.56–2.69 Å
Volume 169.4 Å³ per formula unit, formation energy -42.96 eV per formula unit

MnSi7N10
Space group Pc (No. 7), 36 atoms in the conventional cell
Cell: a = 6.680 Å, b = 6.805 Å, c = 9.617 Å, β = 105.06 °
Mn ×2; neighbours 4 N at 2.18–2.40 Å
Si ×2; neighbours 4 N at 1.68–1.82 Å, 1 Si at 2.54 Å
Si ×2; neighbours 4 N at 1.68–1.78 Å, 1 Si at 2.54 Å
Si ×2; neighbours 4 N at 1.71–1.74 Å
Si ×2; neighbours 4 N at 1.69–1.73 Å
Si ×2; neighbours 4 N at 1.70–1.78 Å
Si ×2; neighbours 4 N at 1.70–1.73 Å
Si ×2; neighbours 4 N at 1.71 Å
N ×2; neighbours 2 Si at 1.68 Å, 1 Mn at 2.29 Å
N ×2; neighbours 3 Si at 1.69–1.75 Å
N ×2; neighbours 3 Si at 1.73–1.82 Å, 1 Mn at 2.40 Å
N ×2; neighbours 2 Si at 1.68–1.71 Å, 1 Mn at 2.18 Å
N ×2; neighbours 3 Si at 1.70–1.74 Å
N ×2; neighbours 3 Si at 1.71–1.74 Å
N ×2; neighbours 3 Si at 1.73–1.78 Å, 1 Mn at 2.37 Å
N ×2; neighbours 3 Si at 1.72–1.74 Å
N ×2; neighbours 3 Si at 1.71–1.73 Å
N ×2; neighbours 3 Si at 1.71 Å
Volume 211.1 Å³ per formula unit, formation energy -18.74 eV per formula unit

Isostructural RMn12, R = Nd, Gd, Tb, Dy, Ho, Er and Tm, I4/mmm (No. 139)

compound,a (Å),c (Å),R–Mn distance (Å),formation energy (eV per formula unit)
NdMn12,8.614,4.725,3.07,0.21
GdMn12,8.548,4.715,3.05,-0.10
TbMn12,8.522,4.706,3.04,-0.15
DyMn12,8.507,4.702,3.03,-0.19
HoMn12,8.496,4.700,3.02,-0.20
ErMn12,8.486,4.698,3.02,-0.23
TmMn12,8.476,4.696,3.02,-0.24